# Polymorphs of CsMg14Ti (calculated, ±7 meV/atom)

a) P-6m2, 393.0 Å³ per formula unit, relative energy 0 meV/atom
   Cs: 18 Mg at 3.28–4.56 Å
   Mg: 10 to 12 Mg at 3.05–3.44 Å, 0 to 2 Ti at 3.05–3.28 Å, 0 to 3 Cs at 3.28–4.56 Å
   Ti: 12 Mg at 3.05–3.28 Å
b) Amm2, 391.5 Å³ per formula unit, relative energy 21 meV/atom
   Cs: 14 Mg at 3.16–4.32 Å, 2 Ti at 3.27 Å
   Mg: 6 to 12 Mg at 3.02–3.42 Å, 0 to 2 Ti at 3.02–3.54 Å, 0 to 2 Cs at 3.16–4.32 Å
   Ti: 10 Mg at 3.02–3.54 Å, 2 Cs at 3.27 Å

# Polymorphs of CsTiH10C4O13 (±4 kcal/mol)

A) P2_1/m, 288.5 Å³ per formula unit, relative energy 0.0 kcal/mol
   Cs: 13 O at 3.08–3.93 Å
   Ti: 7 O at 2.08–2.14 Å
   H: 1 O at 0.97–0.99 Å
   C: 2 O at 1.23–1.27 Å, 1 C at 1.53 Å
   O: 0 to 2 H at 0.97–0.99 Å, 0 to 1 Ti at 2.08–2.14 Å, 0 to 2 Cs at 3.08–3.93 Å, 0 to 1 C at 1.23–1.27 Å

B) P2_1, 286.8 Å³ per formula unit, relative energy 51.2 kcal/mol
   Cs: 13 O at 3.01–4.05 Å
   Ti: 7 O at 1.66–2.31 Å
   H: 1 O at 0.97–1.05 Å
   C: 2 O at 1.21–1.40 Å, 1 C at 1.42–1.52 Å
   O: 0 to 2 H at 0.97–1.05 Å, 0 to 1 Ti at 1.66–2.31 Å, 0 to 2 Cs at 3.01–4.05 Å, 0 to 1 C at 1.21–1.40 Å

# Polymorphs of CsMg6Ti (±1.2 kcal/mol)

A) P-6m2, 207.6 Å³ per formula unit, relative energy 18.3 kcal/mol; a = 6.722 Å, c = 5.306 Å
   Cs (0.333, 0.667, 0.000): 12 Mg at 3.36 Å, 6 Ti at 4.70 Å, 2 Cs at 5.31 Å
   Mg (0.512, 0.025, 0.500): 6 Mg at 3.11–3.29 Å, 2 Ti at 3.36 Å, 2 Cs at 3.37 Å
   Mg (0.845, 0.690, 0.000): 6 Mg at 3.12–3.29 Å, 2 Ti at 3.21 Å, 2 Cs at 3.36 Å
   Ti (0.000, 0.000, 0.500): 12 Mg at 3.21–3.36 Å, 6 Cs at 4.70 Å

B) P4/mmm, 215.4 Å³ per formula unit, relative energy 0.0 kcal/mol; a = 7.966 Å, c = 3.394 Å
   Cs (0.500, 0.500, 0.500): 2 Cs at 3.39 Å, 12 Mg at 3.70–3.98 Å
   Mg (0.000, 0.500, 0.500): 10 Mg at 3.32–3.39 Å, 2 Cs at 3.98 Å
   Mg (0.792, 0.208, 0.000): 2 Ti at 2.89 Å, 8 Mg at 3.31–3.39 Å, 2 Cs at 3.70 Å
   Ti (0.000, 0.000, 0.500): 8 Mg at 2.89 Å, 2 Ti at 3.39 Å

# Crystal structure (±0.05 eV/atom)

CsMg14Ti
Space group P-6m2 (No. 187), 16 atoms in the conventional cell
Cell: a = 6.557 Å, c = 10.555 Å
Cs ×1 at 0.0000 0.0000 0.5000; neighbours 18 Mg at 3.28–4.56 Å
Mg ×3 at 0.9932 0.4966 0.0000; neighbours 10 Mg at 3.05–3.35 Å, 2 Ti at 3.28 Å
Mg ×3 at 0.0107 0.5054 0.5000; neighbours 10 Mg at 3.17–3.44 Å, 2 Cs at 3.28 Å
Mg ×6 at 0.1681 0.8319 0.2257; neighbours 10 Mg at 3.05–3.44 Å, 1 Ti at 3.05 Å, 1 Cs at 3.47 Å
Mg ×2 at 0.6667 0.3333 0.2585; neighbours 12 Mg at 3.21–3.30 Å, 3 Cs at 4.56 Å
Ti ×1 at 0.0000 0.0000 0.0000; neighbours 12 Mg at 3.05–3.28 Å
Volume 393.0 Å³ per formula unit, formation energy 0.212 eV/atom
Same arrangement of atoms: RbMg14Co, CsMg14Zr, RbMg14Ni

# CsTiQ3, Q = Cl, Br and I, space group P6_3/mmc (No. 194) (±0.03 eV per atom)

compound  a (Å)  c (Å)  Q–Ti distance (Å)  formation energy from the elements (eV per formula unit)
CsTiCl3   7.195  6.071  2.52               -10.28
CsTiBr3   7.555  6.352  2.68               -8.47
CsTiI3    8.110  6.744  2.88               -6.40

# Polymorphs of Cs2TiSi6O15 (±7 meV/atom)

a) Cc, 349.6 Å³ per formula unit, relative energy 0 meV/atom; a = 12.929 Å, b = 7.434 Å, c = 15.104 Å, β = 105.6 °
   Cs: 12 to 14 O at 2.98–4.02 Å
   Ti: 6 O at 1.92–1.98 Å
   Si: 4 O at 1.58–1.65 Å
   O: 1 to 2 Si at 1.58–1.65 Å, 0 to 1 Ti at 1.92–1.98 Å, 0 to 3 Cs at 2.98–4.02 Å

b) C2/c, 352.3 Å³ per formula unit, relative energy 5 meV/atom; a = 13.455 Å, b = 7.351 Å, c = 15.007 Å, β = 108.3 °
   Cs: 11 O at 2.98–3.82 Å
   Ti: 6 O at 1.93–1.98 Å
   Si: 4 O at 1.58–1.64 Å
   O: 1 to 2 Si at 1.58–1.64 Å, 0 to 2 Cs at 2.98–3.82 Å, 0 to 1 Ti at 1.93–1.98 Å